## Crystal structure (computed, machine-learned potential, ±3 kJ/mol per atom)

### Sr2Cu2HgGdO7
Space group P4/mmm (No. 123), 13 atoms in the conventional cell
Cell: a = 3.785 Å, c = 11.950 Å
Sr ×2 at 0.5000 0.5000 0.2023
Gd ×1 at 0.5000 0.5000 0.5000
Cu ×2 at 0.0000 0.0000 0.3571
Hg ×1 at 0.0000 0.0000 0.0000
O ×2 at 0.0000 0.0000 0.1718
O ×4 at 0.0000 0.5000 0.3775
O ×1 at 0.5000 0.5000 0.0000
Volume 171.2 Å³ per formula unit, formation energy -2546 kJ/mol